## Lowest-energy products of mixtures of solids, 0 K (calculated, machine-learned potential)

MoF6 + 3 Ni -> Mo + 3 NiF2   -355 ± 19 kJ/mol
ZnBr2 + Cr: no products of lower energy found
PdTe2 + Lu2Te3: no products of lower energy found


## MoF5 polymorphs (±0.9 kcal/mol)

A) C2/m, 80.6 Å³ per formula unit, relative energy 9.5 kcal/mol; a = 8.835 Å, b = 3.989 Å, c = 6.314 Å, β = 133.6 °
   Mo (0.000, 0.000, 0.000): 6 F at 1.81–1.99 Å
   F (0.779, 0.500, 0.187): 1 Mo at 1.86 Å
   F (0.087, 0.000, 0.356): 1 Mo at 1.81 Å
   F (0.000, 0.500, 0.000): 2 Mo at 1.99 Å

B) C2/m, 83.6 Å³ per formula unit, relative energy 0.0 kcal/mol; a = 9.479 Å, b = 14.084 Å, c = 5.044 Å, β = 96.6 °
   Mo (0.000, 0.794, 0.000): 6 F at 1.80–2.05 Å
   Mo (0.759, 0.500, 0.745): 6 F at 1.80–2.05 Å
   F (0.633, 0.500, 0.450): 1 Mo at 1.80 Å
   F (0.833, 0.500, 0.091): 1 Mo at 1.80 Å
   F (0.873, 0.406, 0.637): 1 Mo at 1.82 Å
   F (0.627, 0.398, 0.869): 2 Mo at 2.05 Å
   F (0.895, 0.814, 0.684): 1 Mo at 1.80 Å
   F (0.117, 0.705, 0.878): 1 Mo at 1.83 Å

C) Cc, 80.4 Å³ per formula unit, relative energy 8.7 kcal/mol; a = 9.573 Å, b = 4.886 Å, c = 7.496 Å, β = 113.4 °
   Mo (0.500, 0.500, 0.501): 6 F at 1.80–2.01 Å
   F (0.000, 0.145, 0.250): 2 Mo at 2.00 Å
   F (0.185, 0.849, 0.130): 1 Mo at 1.80 Å
   F (0.315, 0.352, 0.367): 1 Mo at 1.80 Å
   F (0.094, 0.686, 0.462): 1 Mo at 1.86 Å
   F (0.405, 0.187, 0.040): 1 Mo at 1.86 Å

D) P2_1/c, 83.3 Å³ per formula unit, relative energy 9.7 kcal/mol; a = 5.089 Å, b = 9.366 Å, c = 7.634 Å, β = 113.7 °
   Mo (0.256, 0.748, 0.034): 6 F at 1.80–2.05 Å
   F (0.920, 0.849, 0.990): 1 Mo at 1.86 Å
   F (0.039, 0.604, 0.890): 1 Mo at 1.80 Å
   F (0.529, 0.404, 0.367): 1 Mo at 1.80 Å
   F (0.413, 0.143, 0.419): 1 Mo at 1.86 Å
   F (0.262, 0.685, 0.281): 2 Mo at 1.96–2.05 Å

E) P-1, 101.0 Å³ per formula unit, relative energy 13.1 kcal/mol; a = 4.977 Å, b = 5.355 Å, c = 7.580 Å, α = 90.0 °, β = 89.1 °, γ = 89.2 °
   Mo (0.500, 0.000, 0.500): 6 F at 1.80–2.00 Å
   Mo (0.500, 0.000, 0.000): 6 F at 1.80–2.00 Å
   F (0.625, 0.034, 0.749): 2 Mo at 2.00 Å
   F (0.813, 0.826, 0.434): 1 Mo at 1.86 Å
   F (0.666, 0.295, 0.062): 1 Mo at 1.86 Å
   F (0.348, 0.707, 0.556): 1 Mo at 1.80 Å
   F (0.800, 0.821, 0.049): 1 Mo at 1.80 Å


## MoF3 polymorphs (±0.6 kcal/mol)

A) Pm-3m, 67.3 Å³ per formula unit, energy above the lowest 2.7 kcal/mol
   Mo: 6 F at 2.03 Å
   F: 2 Mo at 2.03 Å

B) R-3c, 55.2 Å³ per formula unit, energy above the lowest 0.0 kcal/mol
   Mo: 6 F at 2.04 Å
   F: 2 Mo at 2.04 Å


## Crystal structures (±0.03 eV/atom)

FeMoO4
Space group C2/m (No. 12), 48 atoms in the conventional cell
Cell: a = 10.285 Å, b = 9.334 Å, c = 7.061 Å, β = 106.24 °
Fe ×4 at 0.0000 0.8195 0.0000
Fe ×4 at 0.7028 0.5000 0.3560
Mo ×4 at 0.0000 0.7500 0.5000
Mo ×4 at 0.2316 0.5000 0.0992
O ×4 at 0.6402 0.5000 0.0385
O ×4 at 0.3028 0.5000 0.3563
O ×8 at 0.8602 0.6440 0.3918
O ×8 at 0.0433 0.1524 0.3045
O ×8 at 0.1356 0.3451 0.0335
Volume 81.3 Å³ per formula unit, formation energy -1.847 eV/atom

Ba21Ge2O5
Space group Fd-3m (No. 227), 224 atoms in the conventional cell, origin choice 2
Cell: a = 21.086 Å
Ba ×96 at 0.7994 0.2994 0.1694
Ba ×48 at 0.6250 0.1250 0.2501
Ba ×8 at 0.8750 0.3750 0.3750
Ba ×16 at 0.5000 0.2500 0.7500
Ge ×16 at 0.5000 0.0000 0.0000
O ×32 at 0.2845 0.4655 0.4655
O ×8 at 0.3750 0.3750 0.3750
Volume 1172.0 Å³ per formula unit, formation energy -1.058 eV/atom

CsAg3Se2
Space group C2/m (No. 12), 24 atoms in the conventional cell
Cell: a = 16.585 Å, b = 4.370 Å, c = 9.022 Å, β = 112.64 °
Cs ×4 at 0.8616 0.0000 0.4525
Ag ×4 at 0.8117 0.5000 0.0562
Ag ×4 at 0.9439 0.0000 0.0992
Ag ×4 at 0.5882 0.0000 0.1393
Se ×4 at 0.9776 0.5000 0.2777
Se ×4 at 0.8054 0.0000 0.8145
Volume 150.9 Å³ per formula unit, formation energy -0.550 eV/atom

Pb2FeNbO6
Space group Amm2 (No. 38), 20 atoms in the conventional cell
Cell: a = 7.964 Å, b = 5.664 Å, c = 5.726 Å
Nb ×2 at 0.5000 0.0000 0.0266
Fe ×2 at 0.0000 0.0000 0.0095
Pb ×4 at 0.2203 0.0000 0.5531
O ×4 at 0.5000 0.7533 0.7338
O ×4 at 0.0000 0.7624 0.7262
O ×4 at 0.2561 0.0000 0.9684
Volume 129.1 Å³ per formula unit, formation energy -1.918 eV/atom

Li2MnF4
Space group P2_1/c (No. 14), 14 atoms in the conventional cell
Cell: a = 6.022 Å, b = 5.393 Å, c = 5.691 Å, β = 117.44 °
Li ×4 at 0.5426 0.2817 0.9468
Mn ×2 at 0.0000 0.0000 0.5000
F ×4 at 0.3864 0.1046 0.6420
F ×4 at 0.8739 0.2060 0.1524
Volume 82.0 Å³ per formula unit, formation energy -3.064 eV/atom

Na3AlSiGeP2O12
Space group Cc (No. 9), 80 atoms in the conventional cell
Cell: a = 14.676 Å, b = 8.525 Å, c = 8.660 Å, β = 124.99 °
Na ×4 at 0.7567 0.2239 0.9939
Na ×4 at 0.5066 0.1142 0.7651
Na ×4 at 0.1717 0.9337 0.2164
Al ×4 at 0.1038 0.7387 0.5630
Si ×4 at 0.6451 0.8938 0.7525
Ge ×4 at 0.3984 0.2564 0.9456
P ×4 at 0.9982 0.9645 0.7596
P ×4 at 0.3575 0.8890 0.7600
O ×4 at 0.6470 0.0793 0.7311
O ×4 at 0.3539 0.0711 0.7722
O ×4 at 0.4271 0.5608 0.5781
O ×4 at 0.5629 0.5668 0.9330
O ×4 at 0.2500 0.8264 0.7226
O ×4 at 0.7520 0.8032 0.7813
O ×4 at 0.3694 0.8674 0.5947
O ×4 at 0.6270 0.8650 0.9132
O ×4 at 0.4533 0.8196 0.9431
O ×4 at 0.5423 0.8045 0.5595
O ×4 at 0.0817 0.8626 0.7522
O ×4 at 0.9151 0.8562 0.7627
Volume 221.9 Å³ per formula unit, formation energy -2.643 eV/atom


## FeMo2O10 polymorphs (±8 kJ/mol)

a) P-1, 181.1 Å³ per formula unit, energy above the lowest 225.3 kJ/mol; a = 6.105 Å, b = 6.529 Å, c = 9.917 Å, α = 78.5 °, β = 77.1 °, γ = 71.6 °
   Fe: 6 O at 1.63–2.13 Å
   Mo: 4 to 6 O at 1.68–2.37 Å
   O: 0 to 2 Fe at 1.63–2.13 Å, 0 to 2 Mo at 1.68–2.37 Å, 0 to 1 O at 1.32 Å

b) P-1, 179.1 Å³ per formula unit, energy above the lowest 0.0 kJ/mol; a = 6.630 Å, b = 7.345 Å, c = 7.980 Å, α = 77.4 °, β = 79.9 °, γ = 72.0 °
   Fe: 5 O at 1.70–1.97 Å
   Mo: 6 O at 1.68–2.32 Å
   O: 0 to 1 O at 1.21 Å, 0 to 3 Mo at 1.68–2.32 Å, 0 to 2 Fe at 1.70–1.97 Å


## Fe2Mo3O12 polymorphs (±7 meV/atom)

a) P1, 202.2 Å³ per formula unit, energy above the lowest 242 meV/atom; a = 8.037 Å, b = 9.522 Å, c = 10.574 Å, α = 88.4 °, β = 90.0 °, γ = 89.9 °
   Fe: 5 to 7 O at 1.91–2.56 Å, 0 to 1 Mo at 2.76 Å
   Mo: 4 to 6 O at 1.68–2.43 Å, 0 to 1 Fe at 2.76 Å
   O: 0 to 2 Mo at 1.68–2.43 Å, 0 to 3 Fe at 1.91–2.56 Å, 0 to 1 O at 1.45–1.46 Å
b) P2_1/c, 267.9 Å³ per formula unit, energy above the lowest 0 meV/atom; a = 15.722 Å, b = 9.215 Å, c = 15.669 Å, β = 109.2 °
   Fe: 6 O at 1.95–2.03 Å
   Mo: 4 O at 1.73–1.78 Å
   O: 1 Mo at 1.73–1.78 Å, 1 Fe at 1.95–2.03 Å
c) P-1, 244.4 Å³ per formula unit, energy above the lowest 16 meV/atom; a = 6.643 Å, b = 8.426 Å, c = 10.258 Å, α = 107.0 °, β = 100.3 °, γ = 110.4 °
   Fe: 6 O at 1.93–2.05 Å
   Mo: 4 to 6 O at 1.67–2.58 Å
   O: 1 to 2 Mo at 1.67–2.58 Å, 0 to 2 Fe at 1.93–2.05 Å
d) Pbcn, 276.4 Å³ per formula unit, energy above the lowest 2 meV/atom; a = 12.762 Å, b = 9.280 Å, c = 9.335 Å
   Fe: 6 O at 1.96–2.01 Å
   Mo: 4 O at 1.76 Å
   O: 1 Mo at 1.76 Å, 1 Fe at 1.96–2.01 Å